Reactions of solids, 0 K (calculated, machine-learned potential)

2 Na3N + 3 MgBr2 = 6 NaBr + Mg3N2
Formation energies (kcal/mol): Na3N 18.87; MgBr2 -122.37; NaBr -84.87; Mg3N2 -104.57.
ΔE = 6×(-84.87) + 1×(-104.57) − 2×(18.87) − 3×(-122.37) ≈ -284 ± 13 kcal/mol

CaCl2 + BaO = CaO + BaCl2
Formation energies (kcal/mol): CaCl2 -191.4; BaO -132.1; CaO -151.8; BaCl2 -206.8.
ΔE = 1×(-151.8) + 1×(-206.8) − 1×(-191.4) − 1×(-132.1) ≈ -35 ± 1.9 kcal/mol

3 Rb2O + Ga2S3 = 3 Rb2S + Ga2O3
Formation energies (kcal/mol): Rb2O -77.4; Ga2S3 -100.0; Rb2S -83.8; Ga2O3 -262.6.
ΔE = 3×(-83.8) + 1×(-262.6) − 3×(-77.4) − 1×(-100.0) ≈ -182 ± 7 kcal/mol

3 Cs2O + Ga2Te3 = 3 Cs2Te + Ga2O3
Formation energies (kcal/mol): Cs2O -81.1; Ga2Te3 -47.1; Cs2Te -84.7; Ga2O3 -262.6.
ΔE = 3×(-84.7) + 1×(-262.6) − 3×(-81.1) − 1×(-47.1) ≈ -226 ± 10 kcal/mol

SrS + CdF2 = SrF2 + CdS
Formation energies (kcal/mol): SrS -114.6; CdF2 -168.6; SrF2 -294.4; CdS -36.9.
ΔE = 1×(-294.4) + 1×(-36.9) − 1×(-114.6) − 1×(-168.6) ≈ -48 ± 3 kcal/mol

3 MgSe + 2 YBr3 = 3 MgBr2 + Y2Se3
Formation energies (kcal/mol): MgSe -70; YBr3 -199; MgBr2 -122; Y2Se3 -253.
ΔE = 3×(-122) + 1×(-253) − 3×(-70) − 2×(-199) = -11 ± 10 kcal/mol

---

Sr3N2 + Al2Te3 -> 3 SrTe + 2 AlN   -297 ± 8 kcal/mol
3 Na2S + 2 NdCl3 -> 6 NaCl + Nd2S3   -109 ± 9 kcal/mol

---

2 GaCl3 + Nd2Se3 → Ga2Se3 + 2 NdCl3
Formation energies (kJ/mol): GaCl3 -522.1; Nd2Se3 -1063.9; Ga2Se3 -358.1; NdCl3 -1037.6.
ΔE = 1×(-358.1) + 2×(-1037.6) − 2×(-522.1) − 1×(-1063.9) ≈ -325 ± 40 kJ/mol

MgBr2 + SrSe → MgSe + SrBr2
Formation energies (kJ/mol): MgBr2 -512.0; SrSe -459.5; MgSe -293.7; SrBr2 -710.1.
ΔE = 1×(-293.7) + 1×(-710.1) − 1×(-512.0) − 1×(-459.5) ≈ -32 ± 14 kJ/mol

BeCl2 + ZnSe → BeSe + ZnCl2
Formation energies (kJ/mol): BeCl2 -501; ZnSe -178; BeSe -203; ZnCl2 -420.
ΔE = 1×(-203) + 1×(-420) − 1×(-501) − 1×(-178) = 56 ± 14 kJ/mol

3 KF + ScBr3 → 3 KBr + ScF3
Formation energies (kJ/mol): KF -568.1; ScBr3 -711.1; KBr -386.9; ScF3 -1652.7.
ΔE = 3×(-386.9) + 1×(-1652.7) − 3×(-568.1) − 1×(-711.1) ≈ -398 ± 7 kJ/mol

---

2 RbCl + SrSe = Rb2Se + SrCl2   1.37 ± 0.18 eV
2 Li2Se + ZrI4 = 4 LiI + ZrSe2   −1.96 ± 0.3 eV
Na2Te + CaBr2 = 2 NaBr + CaTe   −0.85 ± 0.18 eV
6 KI + Sc2Te3 = 3 K2Te + 2 ScI3   6.54 ± 0.5 eV
3 CsBr + GaI3 = 3 CsI + GaBr3   0.07 ± 0.07 eV
2 BeCl2 + HfO2 = 2 BeO + HfCl4   −1.04 ± 0.15 eV
2 Nd2Te3 + 3 ZrO2 = 2 Nd2O3 + 3 ZrTe2   4.74 ± 0.6 eV
Sc2O3 + 2 LaN = 2 ScN + La2O3   −1.55 ± 0.3 eV

---

4 LaN + 3 HfTe2 → 2 La2Te3 + Hf3N4   -241 ± 13 kcal/mol
Y2Se3 + 2 GdCl3 → 2 YCl3 + Gd2Se3   3 ± 9 kcal/mol
La2O3 + 2 NdF3 → 2 LaF3 + Nd2O3   -16 ± 5 kcal/mol
3 CsCl + ScBr3 → 3 CsBr + ScCl3   -26 ± 1.7 kcal/mol
Y2S3 + 2 LuN → 2 YN + Lu2S3   18 ± 7 kcal/mol
2 Na3N + 3 BeS → 3 Na2S + Be3N2   -263 ± 11 kcal/mol
3 KCl + ScBr3 → 3 KBr + ScCl3   -22 ± 1.7 kcal/mol
6 MgF2 + Zr3N4 → 2 Mg3N2 + 3 ZrF4   303 ± 20 kcal/mol
4 YF3 + 3 ZrI4 → 4 YI3 + 3 ZrF4   36 ± 5 kcal/mol
Al2S3 + La2O3 → Al2O3 + La2S3   -109 ± 5 kcal/mol

---

Cs2S + CaO -> Cs2O + CaS   43 ± 3 kcal/mol
AlCl3 + LaN -> AlN + LaCl3   -97 ± 5 kcal/mol